Mixtures of solids and their lowest-energy products at 0 K (computed, machine-learned potential)

YI3 + Tb: no products of lower energy found
SrO + SiO2 = SrSiO3   −32 ± 1.9 kcal/mol


YI3O11 polymorphs (±2 kcal/mol)

1) P-1, 223.5 Å³ per formula unit, relative energy 4.0 kcal/mol; a = 7.153 Å, b = 7.378 Å, c = 9.309 Å, α = 82.7 °, β = 89.2 °, γ = 66.6 °
   Y: 8 O at 2.28–2.55 Å
   I: 3 to 4 O at 1.79–2.44 Å
   O: 0 to 2 I at 1.79–2.44 Å, 0 to 1 Y at 2.28–2.55 Å

2) P-1, 239.9 Å³ per formula unit, relative energy 0.0 kcal/mol; a = 7.063 Å, b = 7.445 Å, c = 10.475 Å, α = 94.6 °, β = 105.8 °, γ = 112.3 °
   Y: 8 O at 2.29–2.60 Å
   I: 3 O at 1.78–1.82 Å
   O: 0 to 1 I at 1.78–1.82 Å, 0 to 1 Y at 2.29–2.60 Å


Mixtures of solids and their lowest-energy products at 0 K

YI3 + NdI3: no products of lower energy found
Y2Se3 + Ni: no products of lower energy found
Tl2O3 + PbO: no products of lower energy found
PbSe + 2 K → Pb + K2Se   -273 ± 15 kJ/mol


YI3 + ZrI4: no products of lower energy found
ScI3 + Ga: no products of lower energy found
25 IrTe2 + 2 Al2Te3 -> 4 IrAl + 7 Ir3Te8   -9 ± 30 kcal/mol
AlBr3 + 3 Rb -> Al + 3 RbBr   -160 ± 3 kcal/mol
3 RuF4 + 4 Nd -> 3 Ru + 4 NdF3   -1055 ± 9 kcal/mol
NiCl2 + 2 Rb -> Ni + 2 RbCl   -134 ± 2 kcal/mol


Relaxed crystal structure (±0.03 eV per atom)

### BaYI5
Space group P2_1/c (No. 14), 56 atoms in the conventional cell
Cell: a = 8.071 Å, b = 26.439 Å, c = 13.454 Å, β = 123.48 °
Ba ×4 at 0.3303 0.9698 0.2467
Ba ×4 at 0.3064 0.2361 0.9797
Y ×4 at 0.6434 0.1317 0.4204
Y ×4 at 0.8140 0.3862 0.5859
I ×4 at 0.4200 0.3793 0.3598
I ×4 at 0.0074 0.1357 0.9563
I ×4 at 0.0365 0.3259 0.0247
I ×4 at 0.3973 0.5807 0.2918
I ×4 at 0.7851 0.9089 0.6912
I ×4 at 0.5904 0.1522 0.6187
I ×4 at 0.4432 0.2271 0.2856
I ×4 at 0.8308 0.2826 0.6697
I ×4 at 0.2331 0.5268 0.9774
I ×4 at 0.1874 0.9977 0.9496
Volume 299.3 Å³ per formula unit, formation energy -12.40 eV per formula unit


Relaxed crystal structure (±0.7 kcal/mol per atom)

BaYI5
Space group P2_1/m (No. 11), 28 atoms in the conventional cell
Cell: a = 10.215 Å, b = 10.264 Å, c = 11.171 Å, β = 99.14 °
Ba ×2 at 0.1251 0.2500 0.5516
Ba ×2 at 0.6548 0.2500 0.7420
Y ×2 at 0.2997 0.7500 0.6738
Y ×2 at 0.7103 0.7500 0.0378
I ×2 at 0.0411 0.7500 0.7481
I ×2 at 0.4553 0.2500 0.4412
I ×2 at 0.0164 0.2500 0.8307
I ×4 at 0.1799 0.5678 0.4596
I ×4 at 0.6401 0.5611 0.2418
I ×4 at 0.7602 0.5404 0.8788
I ×2 at 0.5849 0.2500 0.0505
Volume 289.1 Å³ per formula unit, formation energy −287 kcal/mol


Isostructural T3YI6, T = K, Rb and Cs, Fm-3m (No. 225) (±0.03 eV/atom)

{"compound": "K3YI6", "a (Å)": "12.443", "volume per formula unit (Å³)": "481.6", "formation energy from the elements (eV/atom)": "-1.563"}
{"compound": "Rb3YI6", "a (Å)": "12.673", "volume per formula unit (Å³)": "508.9", "formation energy from the elements (eV/atom)": "-1.607"}
{"compound": "Cs3YI6", "a (Å)": "12.980", "volume per formula unit (Å³)": "546.7", "formation energy from the elements (eV/atom)": "-1.671"}


Solid-state reactions, energies at 0 K

4 YI3 + 3 ZrBr4 = 4 YBr3 + 3 ZrI4
Formation energies (kJ/mol): YI3 -631; ZrBr4 -697; YBr3 -834; ZrI4 -498.
ΔE = 4×(-834) + 3×(-498) − 4×(-631) − 3×(-697) = -215 ± 20 kJ/mol

ZrBr4 + HfI4 = ZrI4 + HfBr4
Formation energies (kJ/mol): ZrBr4 -697; HfI4 -496; ZrI4 -498; HfBr4 -709.
ΔE = 1×(-498) + 1×(-709) − 1×(-697) − 1×(-496) = -14 ± 7 kJ/mol

3 BaSe + 2 GaBr3 = 3 BaBr2 + Ga2Se3
Formation energies (kJ/mol): BaSe -462.06; GaBr3 -373.38; BaBr2 -747.46; Ga2Se3 -358.11.
ΔE = 3×(-747.46) + 1×(-358.11) − 3×(-462.06) − 2×(-373.38) ≈ -468 ± 40 kJ/mol

3 AgCl + YF3 = 3 AgF + YCl3
Formation energies (kJ/mol): AgCl -127.46; YF3 -1734.27; AgF -204.10; YCl3 -1017.90.
ΔE = 3×(-204.10) + 1×(-1017.90) − 3×(-127.46) − 1×(-1734.27) ≈ 486 ± 7 kJ/mol